MnO with oxides of the pnictogens (computed, ±0.15 eV)

element,reaction,energy per formula unit of product (eV)
P,P2O5 + MnO = MnP2O6,−2.41
As,As2O5 + MnO = MnAs2O6,−1.83
Sb,Sb2O5 + MnO = MnSb2O6,−1.66

* * *

Rh2O3 with oxides of group 5 (±0.1 eV)

V: reaction V2O5 + Rh2O3 → 2 RhVO4; reaction energy per formula unit formed -0.05 eV; change in volume -13.5 %. Nb: reaction Nb2O5 + Rh2O3 → 2 RhNbO4; reaction energy per formula unit formed -0.07 eV; change in volume -0.8 %. Ta: reaction Ta2O5 + Rh2O3 → 2 RhTaO4; reaction energy per formula unit formed -0.08 eV; change in volume -0.4 %.

* * *

TiO2 with oxides of group 3 (±3 kcal/mol)

| element | reaction | reaction energy per formula unit formed (kcal/mol) | change in volume (%) |
| --- | --- | --- | --- |
| Sc | Sc2O3 + TiO2 -> Sc2TiO5 | 0 | 10.9 |
| Y | Y2O3 + TiO2 -> Y2TiO5 | -14 | 1.8 |
| La | La2O3 + TiO2 -> La2TiO5 | -24 | 10.0 |

* * *

Sb2O5 with oxides of group 13 (±2 kcal/mol)

element,reaction,energy per formula unit of product (kcal/mol),change in volume (%)
Al,Al2O3 + Sb2O5 → 2 AlSbO4,-15,-0.1
Ga,Ga2O3 + Sb2O5 → 2 GaSbO4,-15,-2.5
In,In2O3 + Sb2O5 → 2 InSbO4,-17,-1.4

* * *

Q2O3 (Ia-3), Q = La, Pr, Nd, Pm, Sm, Eu, Gd, Tm and Yb (±0.03 eV per atom)

| compound | a (Å) | Q–O distance (Å) | formation energy (eV per formula unit) |
| --- | --- | --- | --- |
| La2O3 | 11.333 | 2.41 | -18.54 |
| Pr2O3 | 11.087 | 2.35 | -18.63 |
| Nd2O3 | 11.011 | 2.33 | -18.72 |
| Pm2O3 | 10.933 | 2.32 | -19.01 |
| Sm2O3 | 10.863 | 2.30 | -18.84 |
| Eu2O3 | 10.805 | 2.29 | -17.28 |
| Gd2O3 | 10.755 | 2.28 | -19.06 |
| Tm2O3 | 10.447 | 2.21 | -19.70 |
| Yb2O3 | 10.401 | 2.20 | -18.51 |

* * *

SnO2 with oxides of the alkali metals (±0.2 eV)

| element | reaction | reaction energy per formula unit formed (eV) | change in volume (%) |
| --- | --- | --- | --- |
| Na | Na2O + 3 SnO2 → Na2Sn3O7 | -1.33 | 1.5 |
| K | K2O + 3 SnO2 → K2Sn3O7 | -2.34 | -3.1 |
| Rb | Rb2O + 3 SnO2 → Rb2Sn3O7 | -2.26 | -4.6 |